Crystal structures (computed, machine-learned potential, ±0.05 eV per atom)

Ca2AsClO4
Space group Pbcm (No. 57), 32 atoms in the conventional cell
Cell: a = 6.281 Å, b = 7.079 Å, c = 10.984 Å
Ca ×4 at 0.3604 0.4760 0.2500
Ca ×4 at 0.1242 0.7500 0.5000
As ×4 at 0.6280 0.7500 0.0000
Cl ×4 at 0.0078 0.1988 0.2500
O ×8 at 0.4681 0.7643 0.6229
O ×8 at 0.7899 0.5669 0.5281
Volume 122.1 Å³ per formula unit, formation energy -21.61 eV per formula unit

---

Ca5As3ClO12
Space group P6_3 (No. 173), 42 atoms in the conventional cell
Cell: a = 10.083 Å, c = 6.759 Å
Ca ×2 at 0.6667 0.3333 0.4949
Ca ×2 at 0.3333 0.6667 0.5052
Ca ×6 at 0.7270 0.7517 0.2489
As ×6 at 0.5900 0.9689 0.2519
Cl ×2 at 0.0000 0.0000 0.3483
O ×6 at 0.8453 0.4898 0.2530
O ×6 at 0.4634 0.6037 0.2461
O ×6 at 0.6429 0.9072 0.4517
O ×6 at 0.3445 0.0854 0.5569
Volume 297.6 Å³ per formula unit, formation energy -56.20 eV per formula unit

---

CaCo2As2
Space group I4/mmm (No. 139), 10 atoms in the conventional cell
Cell: a = 3.989 Å, c = 10.176 Å
Ca ×2 at 0.5000 0.5000 0.5000
Co ×4 at 0.0000 0.5000 0.2500
As ×4 at 0.0000 0.0000 0.3685
Volume 81.0 Å³ per formula unit, formation energy -3.28 eV per formula unit

---

CaCoHAsO5
Space group P2_12_12_1 (No. 19), 36 atoms in the conventional cell
Cell: a = 5.902 Å, b = 7.458 Å, c = 8.957 Å
Ca ×4 at 0.5235 0.6304 0.8298
Co ×4 at 0.2448 0.7417 0.5058
As ×4 at 0.4830 0.6202 0.1797
H ×4 at 0.5169 0.4880 0.5232
O ×4 at 0.5053 0.6026 0.5748
O ×4 at 0.2579 0.6024 0.2951
O ×4 at 0.5100 0.4442 0.0601
O ×4 at 0.9101 0.7111 0.9355
O ×4 at 0.7680 0.3519 0.7701
Volume 98.6 Å³ per formula unit, formation energy -17.99 eV per formula unit


Ca4MgCoAs4O20
Space group P-1 (No. 2), 30 atoms in the conventional cell
Cell: a = 5.337 Å, b = 6.069 Å, c = 12.488 Å, α = 91.53 °, β = 90.19 °, γ = 110.58 °
Ca ×2 at 0.7795 0.5615 0.6270; neighbours 8 O at 2.27–2.78 Å
Ca ×2 at 0.2669 0.5588 0.8742; neighbours 8 O at 2.24–2.75 Å
Mg ×1 at 0.5000 0.0000 0.5000; neighbours 6 O at 2.03–2.12 Å
Co ×1 at 0.0000 0.0000 0.0000; neighbours 6 O at 1.70–1.99 Å
As ×2 at 0.0814 0.2168 0.6178; neighbours 4 O at 1.67–1.70 Å
As ×2 at 0.5727 0.1851 0.8735; neighbours 4 O at 1.64–1.75 Å
O ×2 at 0.3775 0.2683 0.5565; neighbours 1 As at 1.69 Å, 1 Mg at 2.07 Å, 2 Ca at 2.40–2.78 Å
O ×2 at 0.8708 0.2455 0.9445; neighbours 1 As at 1.74 Å, 1 Co at 1.99 Å, 2 Ca at 2.48–2.75 Å
O ×2 at 0.0959 0.4289 0.7083; neighbours 1 As at 1.67 Å, 2 Ca at 2.27–2.35 Å
O ×2 at 0.5978 0.4162 0.8002; neighbours 1 As at 1.66 Å, 2 Ca at 2.40–2.43 Å
O ×2 at 0.5365 0.8296 0.6423; neighbours 1 Mg at 2.12 Å, 1 Ca at 2.42 Å
O ×2 at 0.9788 0.8565 0.8797; neighbours 1 Co at 1.70 Å, 1 Ca at 2.75 Å
O ×2 at 0.9666 0.9508 0.6702; neighbours 1 As at 1.67 Å, 1 Ca at 2.27 Å
O ×2 at 0.4695 0.9234 0.8145; neighbours 1 As at 1.64 Å, 1 Ca at 2.24 Å
O ×2 at 0.8713 0.2476 0.5219; neighbours 1 As at 1.70 Å, 1 Mg at 2.03 Å, 2 Ca at 2.47–2.63 Å
O ×2 at 0.3606 0.2176 0.9742; neighbours 1 As at 1.75 Å, 1 Co at 1.95 Å, 2 Ca at 2.64–2.71 Å
Volume 378.5 Å³ per formula unit, formation energy -53.71 eV per formula unit

---

Ca3Co3As4O16
Space group P2_1/c (No. 14), 52 atoms in the conventional cell
Cell: a = 8.976 Å, b = 5.039 Å, c = 17.090 Å, β = 116.78 °
Ca ×4 at 0.1883 0.5352 0.7304; neighbours 8 O at 2.30–3.08 Å
Ca ×2 at 0.5000 0.5000 0.0000; neighbours 6 O at 2.27–2.44 Å
Co ×4 at 0.3017 0.4759 0.1244; neighbours 5 O at 1.99–2.10 Å
Co ×2 at 0.0000 0.0000 0.0000; neighbours 4 O at 1.97–2.02 Å
As ×4 at 0.4607 0.0186 0.8444; neighbours 4 O at 1.65–1.70 Å
As ×4 at 0.0641 0.4845 0.9040; neighbours 4 O at 1.66–1.72 Å
O ×4 at 0.6892 0.4583 0.7588; neighbours 1 As at 1.70 Å, 1 Co at 1.99 Å, 2 Ca at 2.37–3.08 Å
O ×4 at 0.7559 0.9349 0.5068; neighbours 1 As at 1.67 Å, 1 Co at 2.07 Å, 1 Ca at 2.27 Å
O ×4 at 0.0645 0.3747 0.8128; neighbours 1 As at 1.66 Å, 2 Ca at 2.30–2.67 Å
O ×4 at 0.3528 0.4164 0.6473; neighbours 1 As at 1.70 Å, 1 Co at 2.03 Å, 1 Ca at 2.54 Å
O ×4 at 0.9922 0.7024 0.3963; neighbours 1 As at 1.69 Å, 1 Co at 2.02 Å, 1 Ca at 2.36 Å
O ×4 at 0.4005 0.6360 0.4103; neighbours 1 As at 1.65 Å, 1 Ca at 2.30 Å
O ×4 at 0.9163 0.3000 0.9174; neighbours 1 As at 1.72 Å, 2 Co at 1.97–2.09 Å, 1 Ca at 2.63 Å
O ×4 at 0.5286 0.6458 0.1422; neighbours 1 As at 1.70 Å, 1 Co at 2.10 Å, 2 Ca at 2.44–2.65 Å
Volume 345.1 Å³ per formula unit, formation energy -52.96 eV per formula unit

---

CaCoAs2O7
Space group P2_1/c (No. 14), 44 atoms in the conventional cell
Cell: a = 7.357 Å, b = 8.933 Å, c = 9.290 Å, β = 111.10 °
Ca ×4 at 0.2585 0.0633 0.9430; neighbours 8 O at 2.34–2.86 Å
Co ×4 at 0.8020 0.9478 0.6906; neighbours 5 O at 2.00–2.09 Å
As ×4 at 0.4159 0.7625 0.7269; neighbours 4 O at 1.66–1.76 Å
As ×4 at 0.0120 0.7021 0.9499; neighbours 4 O at 1.66–1.74 Å
O ×4 at 0.8550 0.6906 0.0406; neighbours 1 As at 1.66 Å, 1 Co at 2.00 Å, 1 Ca at 2.38 Å
O ×4 at 0.3357 0.5861 0.7125; neighbours 1 As at 1.67 Å, 1 Co at 2.01 Å, 1 Ca at 2.71 Å
O ×4 at 0.4250 0.8614 0.8807; neighbours 1 As at 1.66 Å, 2 Ca at 2.37–2.41 Å
O ×4 at 0.2448 0.8544 0.5674; neighbours 2 As at 1.74–1.76 Å
O ×4 at 0.9782 0.9159 0.3050; neighbours 1 As at 1.66 Å, 1 Co at 2.01 Å, 1 Ca at 2.34 Å
O ×4 at 0.6246 0.7326 0.1958; neighbours 1 As at 1.66 Å, 1 Co at 2.09 Å, 1 Ca at 2.55 Å
O ×4 at 0.0067 0.6184 0.4006; neighbours 1 As at 1.66 Å, 1 Co at 2.08 Å, 2 Ca at 2.39–2.86 Å
Volume 142.4 Å³ per formula unit, formation energy -21.32 eV per formula unit

---

Ca3Cr3As4O16
Space group P2_1/c (No. 14), 52 atoms in the conventional cell
Cell: a = 9.111 Å, b = 5.086 Å, c = 17.030 Å, β = 116.80 °
Ca ×4 at 0.6961 0.5344 0.7320; neighbours 8 O at 2.29–3.09 Å
Ca ×2 at 0.0000 0.5000 0.0000; neighbours 6 O at 2.29–2.42 Å
Cr ×4 at 0.7912 0.4719 0.1194; neighbours 5 O at 1.99–2.29 Å
Cr ×2 at 0.5000 0.0000 0.0000; neighbours 4 O at 1.99–2.03 Å
As ×4 at 0.9577 0.0191 0.8426; neighbours 4 O at 1.65–1.70 Å
As ×4 at 0.5643 0.4892 0.9016; neighbours 4 O at 1.65–1.72 Å
O ×4 at 0.1901 0.4587 0.7612; neighbours 1 As at 1.70 Å, 1 Cr at 1.99 Å, 2 Ca at 2.37–3.09 Å
O ×4 at 0.2566 0.9412 0.5087; neighbours 1 As at 1.68 Å, 1 Cr at 2.03 Å, 1 Ca at 2.29 Å
O ×4 at 0.5643 0.3825 0.8103; neighbours 1 As at 1.65 Å, 2 Ca at 2.29–2.78 Å
O ×4 at 0.8579 0.4234 0.6495; neighbours 1 As at 1.70 Å, 1 Cr at 2.10 Å, 1 Ca at 2.52 Å
O ×4 at 0.4951 0.6999 0.3958; neighbours 1 As at 1.69 Å, 1 Cr at 2.03 Å, 1 Ca at 2.40 Å
O ×4 at 0.9011 0.6465 0.4078; neighbours 1 As at 1.65 Å, 1 Ca at 2.29 Å
O ×4 at 0.4215 0.3025 0.9168; neighbours 1 As at 1.72 Å, 2 Cr at 1.99–2.09 Å, 1 Ca at 2.64 Å
O ×4 at 0.0387 0.6511 0.1430; neighbours 1 As at 1.69 Å, 1 Cr at 2.29 Å, 2 Ca at 2.42–2.57 Å
Volume 352.2 Å³ per formula unit, formation energy -56.70 eV per formula unit

---

CaCrAsO5
Space group P2_12_12_1 (No. 19), 32 atoms in the conventional cell
Cell: a = 5.861 Å, b = 7.265 Å, c = 8.840 Å
Ca ×4 at 0.9809 0.7781 0.6625; neighbours 8 O at 2.28–2.98 Å
Cr ×4 at 0.2522 0.7542 0.9963; neighbours 6 O at 1.92–2.05 Å
As ×4 at 0.4858 0.0709 0.7813; neighbours 4 O at 1.67–1.70 Å
O ×4 at 0.5064 0.8822 0.8946; neighbours 1 As at 1.70 Å, 2 Cr at 1.97–2.00 Å
O ×4 at 0.4281 0.2389 0.9046; neighbours 1 As at 1.67 Å, 2 Ca at 2.34–2.49 Å
O ×4 at 0.7400 0.0929 0.6933; neighbours 1 As at 1.69 Å, 1 Cr at 2.05 Å, 2 Ca at 2.47–2.70 Å
O ×4 at 0.2526 0.0584 0.6692; neighbours 1 As at 1.69 Å, 1 Cr at 2.05 Å, 2 Ca at 2.58 Å
O ×4 at 0.9966 0.8776 0.9065; neighbours 2 Cr at 1.92 Å, 2 Ca at 2.28–2.98 Å
Volume 94.1 Å³ per formula unit, formation energy -18.65 eV per formula unit

---

Ca5Cu19As10
Space group P-1 (No. 2), 68 atoms in the conventional cell
Cell: a = 9.766 Å, b = 9.766 Å, c = 12.785 Å, α = 81.32 °, β = 77.35 °, γ = 67.91 °
Ca ×2 at 0.5507 0.5997 0.8489; neighbours 6 As at 2.97–3.03 Å, 7 Cu at 3.16–3.39 Å, 6 Ca at 4.10–4.17 Å
Ca ×2 at 0.7474 0.0010 0.2482; neighbours 6 As at 2.98–3.06 Å, 8 Cu at 3.18–3.41 Å, 6 Ca at 4.10–4.14 Å
Ca ×2 at 0.9536 0.3977 0.6472; neighbours 6 As at 2.98–3.03 Å, 7 Cu at 3.18–3.40 Å, 6 Ca at 4.07–4.16 Å
Ca ×2 at 0.1467 0.8017 0.0509; neighbours 6 As at 2.98–3.05 Å, 8 Cu at 3.10–3.40 Å, 6 Ca at 4.08–4.17 Å
Ca ×2 at 0.3489 0.1997 0.4499; neighbours 6 As at 2.95–3.00 Å, 7 Cu at 3.16–3.44 Å, 6 Ca at 4.07–4.14 Å
Cu ×2 at 0.8952 0.1704 0.3563; neighbours 4 As at 2.49–2.78 Å, 8 Cu at 2.53–3.03 Å, 1 Ca at 3.18 Å
Cu ×2 at 0.2291 0.5316 0.5636; neighbours 3 As at 2.43–2.47 Å, 7 Cu at 2.56–3.09 Å, 3 Ca at 3.33–3.44 Å
Cu ×2 at 0.0606 0.6049 0.7543; neighbours 3 As at 2.50 Å, 6 Cu at 2.55–2.89 Å, 1 Ca at 3.18 Å
Cu ×2 at 0.4406 0.9185 0.9539; neighbours 3 As at 2.41–2.49 Å, 6 Cu at 2.53–3.01 Å, 3 Ca at 3.28–3.40 Å
Cu ×2 at 0.3993 0.1741 0.8575; neighbours 4 As at 2.47–2.88 Å, 9 Cu at 2.51–3.20 Å, 1 Ca at 3.19 Å
Cu ×2 at 0.3159 0.9591 0.1476; neighbours 4 As at 2.50–2.78 Å, 8 Cu at 2.53–3.01 Å, 1 Ca at 3.16 Å
Cu ×2 at 0.7284 0.5359 0.0499; neighbours 3 As at 2.41–2.51 Å, 6 Cu at 2.52–3.04 Å, 3 Ca at 3.27–3.40 Å
Cu ×2 at 0.6207 0.3217 0.3528; neighbours 3 As at 2.41–2.44 Å, 6 Cu at 2.53–3.26 Å, 3 Ca at 3.22–3.28 Å
Cu ×2 at 0.6239 0.5620 0.2475; neighbours 4 As at 2.43–2.91 Å, 9 Cu at 2.52–3.18 Å, 1 Ca at 3.23 Å
Cu ×2 at 0.5071 0.3700 0.5526; neighbours 4 As at 2.45–2.76 Å, 9 Cu at 2.55–3.11 Å, 1 Ca at 3.22 Å
Cu ×2 at 0.9247 0.9246 0.4632; neighbours 3 As at 2.42–2.49 Å, 6 Cu at 2.53–3.03 Å, 3 Ca at 3.25–3.41 Å
Cu ×2 at 0.8171 0.9298 0.6730; neighbours 3 As at 2.50–2.52 Å, 6 Cu at 2.55–2.93 Å, 1 Ca at 3.16 Å
Cu ×2 at 0.7375 0.7670 0.9131; neighbours 3 As at 2.49–2.52 Å, 6 Cu at 2.55–2.99 Å, 1 Ca at 3.16 Å
Cu ×2 at 0.9668 0.8729 0.8418; neighbours 3 As at 2.44–2.46 Å, 6 Cu at 2.58–2.75 Å, 3 Ca at 3.35–3.37 Å
Cu ×2 at 0.1316 0.3322 0.8487; neighbours 3 As at 2.41–2.51 Å, 6 Cu at 2.51–3.09 Å, 3 Ca at 3.27–3.37 Å
Cu ×2 at 0.0013 0.3728 0.0412; neighbours 8 Cu at 2.52–3.09 Å, 4 As at 2.54–2.72 Å, 1 Ca at 3.10 Å
Cu ×2 at 0.3307 0.7143 0.2543; neighbours 3 As at 2.40–2.47 Å, 6 Cu at 2.52–3.20 Å, 3 Ca at 3.22–3.31 Å
Cu ×2 at 0.2042 0.7818 0.4428; neighbours 4 As at 2.46–2.86 Å, 9 Cu at 2.52–3.26 Å, 1 Ca at 3.19 Å
Cu ×2 at 0.4584 0.8797 0.3400; neighbours 3 As at 2.42–2.46 Å, 7 Cu at 2.55–3.18 Å, 3 Ca at 3.32–3.44 Å
As ×2 at 0.0307 0.3025 0.4216; neighbours 6 Cu at 2.42–2.86 Å, 3 Ca at 2.97–3.01 Å
As ×2 at 0.2263 0.6963 0.8271; neighbours 7 Cu at 2.44–2.78 Å, 3 Ca at 3.01–3.06 Å
As ×2 at 0.5317 0.3034 0.9262; neighbours 6 Cu at 2.40–2.84 Å, 3 Ca at 2.97–3.01 Å
As ×2 at 0.4203 0.1087 0.2273; neighbours 6 Cu at 2.41–2.88 Å, 3 Ca at 2.97–3.02 Å
As ×2 at 0.7203 0.7078 0.3292; neighbours 6 Cu at 2.41–2.79 Å, 3 Ca at 2.95–3.03 Å
As ×2 at 0.6323 0.5025 0.6225; neighbours 7 Cu at 2.40–2.91 Å, 3 Ca at 2.98–3.03 Å
As ×2 at 0.9268 0.0995 0.7229; neighbours 7 Cu at 2.44–2.78 Å, 3 Ca at 3.02–3.05 Å
As ×2 at 0.8214 0.8982 0.0255; neighbours 7 Cu at 2.46–2.76 Å, 3 Ca at 3.01–3.05 Å
As ×2 at 0.1263 0.4990 0.1300; neighbours 6 Cu at 2.42–2.67 Å, 3 Ca at 2.99–3.04 Å
As ×2 at 0.3300 0.9004 0.5278; neighbours 6 Cu at 2.41–2.74 Å, 3 Ca at 2.98–3.01 Å
Volume 549.7 Å³ per formula unit, formation energy -15.50 eV per formula unit